Crystal structures (computed, ±1.2 kcal/mol per atom)

### LiYb2Pd
Space group Fm-3m (No. 225), 16 atoms in the conventional cell
Cell: a = 7.127 Å
Li ×4 at 0.0000 0.0000 0.5000; neighbours 8 Yb at 3.09 Å
Yb ×8 at 0.7500 0.7500 0.2500; neighbours 4 Li at 3.09 Å, 4 Pd at 3.09 Å, 6 Yb at 3.56 Å
Pd ×4 at 0.5000 0.0000 0.5000; neighbours 8 Yb at 3.09 Å
Volume 90.5 Å³ per formula unit, formation energy -31 kcal/mol
Same arrangement of atoms: Sm2IrCd, BeCo2Ga, Yb2CdIn, LiPr2Al

---

### Li2PdZn
Space group Pmmm (No. 47), 4 atoms in the conventional cell
Cell: a = 2.796 Å, b = 3.816 Å, c = 5.224 Å
Li ×2 at 0.0000 0.5000 0.7658; neighbours 4 Li at 2.45–2.80 Å, 4 Pd at 2.66 Å, 4 Zn at 2.74 Å
Zn ×1 at 0.5000 0.0000 0.5000; neighbours 2 Pd at 2.61 Å, 8 Li at 2.74 Å, 2 Zn at 2.80 Å
Pd ×1 at 0.5000 0.0000 0.0000; neighbours 2 Zn at 2.61 Å, 8 Li at 2.66 Å, 2 Pd at 2.80 Å
Volume 55.7 Å³ per formula unit, formation energy -28 kcal/mol